# Relaxed crystal structure (calculated, machine-learned potential, ±0.05 eV/atom)

CoH12P3NO7
Space group P2_1/c (No. 14), 96 atoms in the conventional cell
Cell: a = 7.321 Å, b = 14.782 Å, c = 9.770 Å, β = 117.10 °
Co ×4 at 0.0157 0.1726 0.9057; neighbours 6 O at 2.07–2.12 Å
P ×4 at 0.5853 0.4252 0.2690; neighbours 2 H at 1.40 Å, 2 O at 1.50–1.52 Å
P ×4 at 0.2446 0.1677 0.3067; neighbours 2 H at 1.40 Å, 2 O at 1.50 Å
P ×4 at 0.9085 0.3494 0.0491; neighbours 2 H at 1.40 Å, 2 O at 1.51 Å
H ×4 at 0.8191 0.4338 0.9902; neighbours 1 P at 1.40 Å
H ×4 at 0.3634 0.5329 0.8375; neighbours 1 P at 1.40 Å
H ×4 at 0.4718 0.1917 0.0433; neighbours 1 N at 1.03 Å
H ×4 at 0.4989 0.3425 0.1998; neighbours 1 P at 1.40 Å
H ×4 at 0.6883 0.1880 0.2138; neighbours 1 N at 1.03 Å
H ×4 at 0.8806 0.6331 0.8799; neighbours 1 P at 1.40 Å
H ×4 at 0.1562 0.0018 0.9521; neighbours 1 O at 0.98 Å
H ×4 at 0.1073 0.1080 0.3240; neighbours 1 P at 1.40 Å
H ×4 at 0.4404 0.9074 0.8623; neighbours 1 N at 1.03 Å
H ×4 at 0.4364 0.3741 0.8902; neighbours 1 P at 1.41 Å
H ×4 at 0.3140 0.8548 0.9455; neighbours 1 N at 1.03 Å
H ×4 at 0.2456 0.4561 0.3475; neighbours 1 O at 0.98 Å
N ×4 at 0.6004 0.1548 0.1122; neighbours 4 H at 1.03 Å
O ×4 at 0.7810 0.4069 0.4161; neighbours 1 P at 1.52 Å, 1 Co at 2.12 Å
O ×4 at 0.8568 0.2122 0.4128; neighbours 1 P at 1.51 Å, 1 Co at 2.08 Å
O ×4 at 0.5732 0.5192 0.7120; neighbours 1 P at 1.50 Å
O ×4 at 0.1339 0.0489 0.8762; neighbours 2 H at 0.98 Å, 1 Co at 2.10 Å
O ×4 at 0.8003 0.8291 0.8589; neighbours 1 P at 1.50 Å, 1 Co at 2.07 Å
O ×4 at 0.7488 0.7449 0.6113; neighbours 1 P at 1.51 Å, 1 Co at 2.10 Å
O ×4 at 0.8424 0.3185 0.1667; neighbours 1 P at 1.51 Å, 1 Co at 2.09 Å
Volume 235.3 Å³ per formula unit, formation energy -1.055 eV/atom


# Relaxed crystal structure (±0.03 eV/atom)

Cd4AsPI3
Space group Pa-3 (No. 205), 72 atoms in the conventional cell
Cell: a = 12.832 Å
Cd ×8 at 0.2182 0.2182 0.2182; neighbours 1 As at 2.57 Å, 3 I at 2.91 Å
Cd ×24 at 0.0048 0.2626 0.0338; neighbours 1 P at 2.52 Å, 1 As at 2.56 Å, 3 I at 2.98–3.52 Å
As ×8 at 0.1027 0.1027 0.1027; neighbours 4 Cd at 2.56 Å
P ×8 at 0.4505 0.4505 0.4505; neighbours 1 P at 2.20 Å, 3 Cd at 2.52 Å
I ×24 at 0.1880 0.4394 0.2576; neighbours 4 Cd at 2.91–3.52 Å
Volume 264.1 Å³ per formula unit, formation energy -0.435 eV/atom